Crystal structures (computed, machine-learned potential, ±0.03 eV per atom)

### Cu2S
Space group C2/c (No. 15), 12 atoms in the conventional cell
Cell: a = 3.981 Å, b = 6.847 Å, c = 7.177 Å, β = 90.64 °
Cu ×4 at 0.2500 0.2500 0.5000; neighbours 2 S at 2.18 Å
Cu ×4 at 0.5000 0.5194 0.2500; neighbours 3 S at 2.26–2.35 Å
S ×4 at 0.5000 0.8627 0.2500; neighbours 5 Cu at 2.18–2.35 Å
Volume 48.9 Å³ per formula unit, formation energy -0.69 eV per formula unit

### Cu2S
Space group R-3m (No. 166), 18 atoms in the conventional cell
Cell: a = 7.085 Å, c = 8.682 Å
Cu ×3 at 0.0000 0.0000 0.5000; neighbours 2 S at 2.22 Å
Cu ×9 at 0.8333 0.1667 0.6667; neighbours 2 S at 2.19 Å
S ×6 at 0.0000 0.0000 0.2443; neighbours 4 Cu at 2.19–2.22 Å
Volume 62.9 Å³ per formula unit, formation energy -0.59 eV per formula unit

### Cu9S16
Space group P1 (No. 1), 25 atoms in the conventional cell
Cell: a = 3.517 Å, b = 3.749 Å, c = 38.276 Å, α = 89.59 °, β = 89.99 °, γ = 62.35 °
Cu ×1 at 0.8519 0.5407 0.1353; neighbours 5 S at 2.27–2.55 Å
Cu ×1 at 0.3868 0.4594 0.4793; neighbours 5 S at 2.31–2.45 Å
Cu ×1 at 0.0325 0.1599 0.5643; neighbours 4 S at 2.23–2.26 Å
Cu ×1 at 0.3465 0.5325 0.6425; neighbours 4 S at 2.24 Å
Cu ×1 at 0.6625 0.9001 0.7198; neighbours 4 S at 2.24 Å
Cu ×1 at 0.9801 0.2678 0.7971; neighbours 4 S at 2.24 Å
Cu ×1 at 0.2976 0.6380 0.8745; neighbours 4 S at 2.24 Å
Cu ×1 at 0.6174 0.0046 0.9519; neighbours 4 S at 2.24 Å
Cu ×1 at 0.9160 0.4109 0.0283; neighbours 4 S at 2.21–2.30 Å
S ×1 at 0.2443 0.7577 0.0490; neighbours 1 S at 2.11 Å, 3 Cu at 2.25–2.30 Å
S ×1 at 0.3890 0.4654 0.0982; neighbours 1 S at 2.11 Å, 2 Cu at 2.27 Å
S ×1 at 0.5034 0.2351 0.1635; neighbours 3 Cu at 2.29–2.55 Å
S ×1 at 0.8486 0.4926 0.2308; neighbours 1 S at 1.93 Å
S ×1 at 0.6961 0.8147 0.2725; neighbours 2 S at 1.93–2.15 Å
S ×1 at 0.5092 0.6328 0.3568; neighbours 2 S at 2.07–2.11 Å
S ×1 at 0.7215 0.8626 0.3983; neighbours 2 S at 2.05–2.11 Å
S ×1 at 0.9384 0.3990 0.3159; neighbours 2 S at 2.07–2.15 Å
S ×1 at 0.8820 0.4657 0.4396; neighbours 1 S at 2.05 Å, 2 Cu at 2.32 Å
S ×1 at 0.0512 0.1257 0.5062; neighbours 4 Cu at 2.23–2.45 Å
S ×1 at 0.6694 0.8900 0.6612; neighbours 4 Cu at 2.24 Å
S ×1 at 0.9856 0.2573 0.7385; neighbours 4 Cu at 2.24 Å
S ×1 at 0.3558 0.5174 0.5841; neighbours 4 Cu at 2.24–2.26 Å
S ×1 at 0.3034 0.6248 0.8160; neighbours 4 Cu at 2.24 Å
S ×1 at 0.6205 0.9957 0.8930; neighbours 4 Cu at 2.24 Å
S ×1 at 0.9404 0.3620 0.9707; neighbours 4 Cu at 2.21–2.25 Å
Volume 447.0 Å³ per formula unit, formation energy -0.89 eV per formula unit